## Relaxed crystal structures (calculated, from a machine-learned potential, ±0.05 eV/atom)

### BaC8N6
Space group Pmna (No. 53), 30 atoms in the conventional cell
Cell: a = 8.728 Å, b = 6.209 Å, c = 10.921 Å
Ba ×2 at 0.5000 0.0000 0.5000; neighbours 6 N at 2.78 Å
C ×4 at 0.0000 0.5910 0.7300; neighbours 1 N at 1.16 Å, 1 C at 1.40 Å
C ×4 at 0.0000 0.4070 0.6559; neighbours 3 C at 1.40 Å
C ×8 at 0.1390 0.3176 0.6168; neighbours 1 N at 1.16 Å, 1 C at 1.40 Å
N ×8 at 0.2545 0.2441 0.5843; neighbours 1 C at 1.16 Å, 1 Ba at 2.78 Å
N ×4 at 0.0000 0.7440 0.7915; neighbours 1 C at 1.16 Å, 1 Ba at 2.78 Å
Volume 295.9 Å³ per formula unit, formation energy 0.148 eV/atom

---

### Ba4CN4
Space group Pnma (No. 62), 36 atoms in the conventional cell
Cell: a = 13.036 Å, b = 3.992 Å, c = 14.942 Å
Ba ×4 at 0.6007 0.2500 0.9202; neighbours 6 N at 2.64–3.17 Å
Ba ×4 at 0.6328 0.2500 0.4736; neighbours 6 N at 2.80–3.16 Å
Ba ×4 at 0.8151 0.2500 0.7602; neighbours 7 N at 2.59–3.36 Å
Ba ×4 at 0.9292 0.2500 0.1987; neighbours 5 N at 2.64–3.10 Å
C ×4 at 0.6552 0.2500 0.1091; neighbours 2 N at 1.23 Å
N ×4 at 0.5632 0.2500 0.1301; neighbours 1 C at 1.24 Å, 6 Ba at 3.02–3.21 Å
N ×4 at 0.7466 0.2500 0.0876; neighbours 1 C at 1.23 Å, 6 Ba at 2.90–3.36 Å
N ×4 at 0.7936 0.2500 0.3497; neighbours 6 Ba at 2.64–2.87 Å
N ×4 at 0.9669 0.2500 0.8723; neighbours 6 Ba at 2.59–3.16 Å
Volume 194.4 Å³ per formula unit, formation energy -0.691 eV/atom

* * *

### BaH6C2NSO5
Space group P-1 (No. 2), 32 atoms in the conventional cell
Cell: a = 6.885 Å, b = 6.919 Å, c = 9.503 Å, α = 85.42 °, β = 71.06 °, γ = 67.09 °
Ba ×2 at 0.8056 0.3059 0.4996
H ×2 at 0.6037 0.3600 0.2053
H ×2 at 0.6849 0.5439 0.1916
H ×2 at 0.9145 0.0530 0.8121
H ×2 at 0.7377 0.9814 0.7937
H ×2 at 0.7572 0.6373 0.7568
H ×2 at 0.9628 0.4353 0.7597
C ×2 at 0.6067 0.8985 0.4889
C ×2 at 0.6737 0.9780 0.1193
S ×2 at 0.8955 0.7603 0.0600
N ×2 at 0.5143 0.1339 0.1584
O ×2 at 0.5873 0.7276 0.4812
O ×2 at 0.7816 0.9219 0.4795
O ×2 at 0.6103 0.4660 0.2624
O ×2 at 0.8572 0.0261 0.7387
O ×2 at 0.8922 0.5293 0.6936
Volume 196.9 Å³ per formula unit, formation energy -1.208 eV/atom

### BaH15C3Te3N3
Space group C2/c (No. 15), 200 atoms in the conventional cell
Cell: a = 26.657 Å, b = 7.183 Å, c = 15.566 Å, β = 119.71 °
Ba ×8 at 0.8100 0.2528 0.9097
Te ×8 at 0.7005 0.5479 0.9113
Te ×8 at 0.6419 0.3681 0.7294
Te ×8 at 0.7168 0.2549 0.6539
H ×8 at 0.8729 0.2686 0.7777
H ×8 at 0.8589 0.4847 0.7898
H ×8 at 0.9468 0.5092 0.9468
H ×8 at 0.4612 0.9604 0.8499
H ×8 at 0.9632 0.2797 0.9289
H ×8 at 0.3347 0.0724 0.0700
H ×8 at 0.3648 0.8960 0.1426
H ×8 at 0.4555 0.9585 0.1578
H ×8 at 0.4298 0.1686 0.1820
H ×8 at 0.4237 0.1301 0.0650
H ×8 at 0.3918 0.4293 0.0226
H ×8 at 0.9297 0.0096 0.9757
H ×8 at 0.4903 0.6855 0.1234
H ×8 at 0.4914 0.4488 0.1544
H ×8 at 0.4464 0.6071 0.1719
C ×8 at 0.9407 0.4067 0.8909
C ×8 at 0.4214 0.0628 0.1258
C ×8 at 0.4635 0.5707 0.1234
N ×8 at 0.8791 0.3679 0.8286
N ×8 at 0.3652 0.9717 0.0875
N ×8 at 0.4152 0.5417 0.0231
Volume 323.6 Å³ per formula unit, formation energy -0.334 eV/atom

* * *

## Crystal structures of BaC8N6 (±7 meV/atom)

1) P31m, 254.6 Å³ per formula unit, energy above the lowest 0 meV/atom
   Ba: 9 N at 2.75–2.99 Å
   C: 1 to 3 C at 1.39–1.41 Å, 0 to 1 N at 1.16 Å
   N: 1 C at 1.16 Å, 1 to 2 Ba at 2.75–2.99 Å

2) Pmna, 295.9 Å³ per formula unit, energy above the lowest 28 meV/atom
   Ba: 6 N at 2.78 Å
   C: 0 to 1 N at 1.16 Å, 1 to 3 C at 1.40 Å
   N: 1 C at 1.16 Å, 1 Ba at 2.78 Å